Crystal structure (computed, ±5 kJ/mol per atom)

Zr3Fe
Space group Cmcm (No. 63), 16 atoms in the conventional cell
Cell: a = 3.274 Å, b = 10.938 Å, c = 8.845 Å
Zr ×4 at 0.5000 0.4258 0.7500
Zr ×8 at 0.5000 0.1366 0.9418
Fe ×4 at 0.0000 0.2341 0.7500
Volume 79.2 Å³ per formula unit, formation energy −28 kJ/mol

Crystal structures (±6 kJ/mol per atom)

Li2CoPO4F
Space group C2 (No. 5), 36 atoms in the conventional cell
Cell: a = 7.184 Å, b = 7.765 Å, c = 7.305 Å, β = 118.27 °
Li ×4 at 0.3086 0.2147 0.8105; neighbours 2 F at 1.85–2.36 Å, 3 O at 1.95 Å
Li ×4 at 0.3781 0.8442 0.5923; neighbours 5 O at 2.01–2.46 Å, 1 F at 2.02 Å
Co ×4 at 0.0034 0.9992 0.7553; neighbours 4 O at 2.02–2.09 Å, 2 F at 2.07–2.19 Å
P ×2 at 0.5000 0.8520 0.0000; neighbours 4 O at 1.53 Å
P ×2 at 0.5000 0.1489 0.5000; neighbours 4 O at 1.54 Å
O ×4 at 0.5853 0.2658 0.3872; neighbours 1 P at 1.54 Å, 2 Li at 1.97–2.01 Å, 1 Co at 2.04 Å
O ×4 at 0.4251 0.7400 0.1252; neighbours 1 P at 1.53 Å, 2 Li at 1.96–2.04 Å, 1 Co at 2.02 Å
O ×4 at 0.3217 0.0267 0.3585; neighbours 1 P at 1.54 Å, 1 Co at 2.09 Å, 2 Li at 2.11–2.46 Å
O ×4 at 0.3207 0.9646 0.8398; neighbours 1 P at 1.54 Å, 2 Li at 1.95–2.24 Å, 1 Co at 2.08 Å
F ×2 at 0.5000 0.6485 0.5000; neighbours 4 Li at 2.02–2.36 Å, 2 Co at 2.19 Å
F ×2 at 0.5000 0.3687 0.0000; neighbours 2 Li at 1.85 Å, 2 Co at 2.07 Å
Volume 89.7 Å³ per formula unit, formation energy -2148 kJ/mol

C3N2
Space group P-43m (No. 215), 20 atoms in the conventional cell
Cell: a = 5.044 Å
C ×12 at 0.5051 0.8442 0.1558; neighbours 2 N at 1.42–1.44 Å, 2 C at 1.57 Å
N ×4 at 0.7612 0.7612 0.2388; neighbours 3 C at 1.42 Å
N ×4 at 0.2767 0.2767 0.7233; neighbours 3 C at 1.44 Å
Volume 32.1 Å³ per formula unit, formation energy 198 kJ/mol

Co3Sc2N4
Space group C2/c (No. 15), 36 atoms in the conventional cell
Cell: a = 7.952 Å, b = 7.939 Å, c = 5.756 Å, β = 98.31 °
Sc ×8 at 0.3422 0.1130 0.8602; neighbours 5 N at 2.16–2.26 Å
Co ×8 at 0.1202 0.1192 0.4392; neighbours 5 N at 1.90–2.40 Å, 1 Co at 2.37 Å
Co ×4 at 0.5000 0.7470 0.7500; neighbours 4 N at 1.96–2.01 Å, 2 Co at 2.37 Å
N ×8 at 0.6129 0.6201 0.0205; neighbours 4 Co at 1.90–2.40 Å, 2 Sc at 2.16–2.24 Å
N ×8 at 0.3805 0.1415 0.4930; neighbours 3 Co at 1.94–2.06 Å, 3 Sc at 2.17–2.26 Å
Volume 89.9 Å³ per formula unit, formation energy -503 kJ/mol

Li2Cu4S3
Space group C2/m (No. 12), 36 atoms in the conventional cell
Cell: a = 13.879 Å, b = 3.824 Å, c = 10.428 Å, β = 110.94 °
Li ×4 at 0.1613 0.0000 0.8965; neighbours 4 S at 2.46–2.63 Å
Li ×4 at 0.1876 0.5000 0.3781; neighbours 5 S at 2.49–2.82 Å
Cu ×4 at 0.4879 0.0000 0.8719; neighbours 4 S at 2.33–2.44 Å
Cu ×4 at 0.0364 0.5000 0.6457; neighbours 3 S at 2.27–2.36 Å
Cu ×4 at 0.0994 0.0000 0.5162; neighbours 3 S at 2.30–2.33 Å
Cu ×4 at 0.1676 0.0000 0.1747; neighbours 4 S at 2.31–2.54 Å
S ×4 at 0.0289 0.0000 0.2805; neighbours 6 Cu at 2.30–2.54 Å, 3 Li at 2.63–2.82 Å
S ×4 at 0.1913 0.5000 0.6186; neighbours 4 Cu at 2.27–2.34 Å, 3 Li at 2.49–2.54 Å
S ×4 at 0.1504 0.5000 0.0448; neighbours 4 Cu at 2.31–2.37 Å, 3 Li at 2.46–2.50 Å
Volume 129.2 Å³ per formula unit, formation energy -594 kJ/mol

Li2CrP3O10
Space group P2_1/c (No. 14), 64 atoms in the conventional cell
Cell: a = 12.202 Å, b = 7.631 Å, c = 9.765 Å, β = 97.36 °
Li ×4 at 0.2993 0.3789 0.2226; neighbours 5 O at 1.98–2.32 Å
Li ×4 at 0.0549 0.1141 0.5732; neighbours 3 O at 1.86–1.98 Å
Cr ×4 at 0.3370 0.8351 0.8725; neighbours 6 O at 1.90–2.03 Å
P ×4 at 0.4426 0.5621 0.6849; neighbours 4 O at 1.50–1.64 Å
P ×4 at 0.2395 0.4128 0.5658; neighbours 4 O at 1.48–1.60 Å
P ×4 at 0.1775 0.7868 0.5742; neighbours 4 O at 1.50–1.64 Å
O ×4 at 0.4168 0.6738 0.5581; neighbours 1 P at 1.50 Å, 1 Cr at 1.95 Å
O ×4 at 0.4411 0.9932 0.7963; neighbours 1 P at 1.50 Å, 1 Cr at 1.97 Å, 1 Li at 2.04 Å
O ×4 at 0.4171 0.6386 0.8185; neighbours 1 P at 1.50 Å, 1 Cr at 1.90 Å
O ×4 at 0.3567 0.3963 0.6591; neighbours 2 P at 1.60–1.64 Å, 1 Li at 2.32 Å
O ×4 at 0.2526 0.8746 0.6892; neighbours 1 P at 1.51 Å, 1 Cr at 1.97 Å, 1 Li at 1.98 Å
O ×4 at 0.2592 0.0585 0.9186; neighbours 1 P at 1.50 Å, 1 Cr at 2.03 Å, 1 Li at 2.09 Å
O ×4 at 0.2181 0.7020 0.9347; neighbours 1 P at 1.51 Å, 1 Cr at 1.93 Å
O ×4 at 0.1786 0.5786 0.6167; neighbours 2 P at 1.58–1.64 Å
O ×4 at 0.1819 0.2503 0.5998; neighbours 1 P at 1.48 Å, 2 Li at 1.86–2.01 Å
O ×4 at 0.0615 0.8545 0.5677; neighbours 1 P at 1.50 Å, 2 Li at 1.86–1.98 Å
Volume 225.4 Å³ per formula unit, formation energy -3871 kJ/mol

AcNd3
Space group I4/mmm (No. 139), 8 atoms in the conventional cell
Cell: a = 5.214 Å, c = 10.397 Å
Ac ×2 at 0.0000 0.0000 0.0000; neighbours 14 Nd at 3.68–5.20 Å, 4 Ac at 5.21 Å
Nd ×4 at 0.5000 0.0000 0.7500; neighbours 8 Nd at 3.68 Å, 4 Ac at 3.68 Å
Nd ×2 at 0.5000 0.5000 0.0000; neighbours 8 Nd at 3.68 Å, 6 Ac at 3.69–5.20 Å
Volume 141.3 Å³ per formula unit, formation energy 13 kJ/mol

Co2Ti3WP6O24
Space group P1 (No. 1), 36 atoms in the conventional cell
Cell: a = 8.445 Å, b = 8.455 Å, c = 8.478 Å, α = 61.06 °, β = 61.28 °, γ = 61.24 °
Ti ×1 at 0.6433 0.6446 0.6444; neighbours 6 O at 1.95–2.08 Å
Ti ×1 at 0.8563 0.8562 0.8570; neighbours 6 O at 1.96–2.10 Å
Ti ×1 at 0.3551 0.3555 0.3557; neighbours 6 O at 1.86–2.02 Å
Co ×1 at 0.9992 0.9991 0.9952; neighbours 6 O at 2.11–2.22 Å
Co ×1 at 0.5017 0.5004 0.5012; neighbours 6 O at 2.16–2.18 Å
P ×1 at 0.5476 0.9555 0.2498; neighbours 4 O at 1.52 Å
P ×1 at 0.2504 0.5460 0.9549; neighbours 4 O at 1.52 Å
P ×1 at 0.9537 0.2506 0.5460; neighbours 4 O at 1.51–1.54 Å
P ×1 at 0.0495 0.7442 0.4576; neighbours 4 O at 1.50–1.57 Å
P ×1 at 0.7446 0.4561 0.0504; neighbours 4 O at 1.50–1.57 Å
P ×1 at 0.4552 0.0486 0.7445; neighbours 4 O at 1.50–1.56 Å
W ×1 at 0.1420 0.1397 0.1414; neighbours 6 O at 1.95–2.05 Å
O ×1 at 0.3186 0.4919 0.1185; neighbours 1 P at 1.54 Å, 1 Ti at 1.86 Å
O ×1 at 0.1183 0.3186 0.4923; neighbours 1 P at 1.54 Å, 1 Ti at 1.86 Å
O ×1 at 0.4939 0.1187 0.3180; neighbours 1 P at 1.54 Å, 1 Ti at 1.87 Å
O ×1 at 0.7404 0.9478 0.0918; neighbours 1 P at 1.53 Å, 1 Ti at 2.10 Å, 1 Co at 2.12 Å
O ×1 at 0.3927 0.0003 0.1762; neighbours 1 P at 1.52 Å, 1 W at 1.95 Å
O ×1 at 0.5566 0.7625 0.4081; neighbours 1 P at 1.53 Å, 1 Ti at 2.08 Å, 1 Co at 2.17 Å
O ×1 at 0.0918 0.7388 0.9474; neighbours 1 P at 1.53 Å, 1 Ti at 2.09 Å, 1 Co at 2.13 Å
O ×1 at 0.4084 0.5575 0.7624; neighbours 1 P at 1.53 Å, 1 Ti at 2.06 Å, 1 Co at 2.18 Å
O ×1 at 0.0135 0.8127 0.6097; neighbours 1 P at 1.51 Å, 1 Ti at 1.97 Å
O ×1 at 0.7604 0.4094 0.5594; neighbours 1 P at 1.53 Å, 1 Ti at 2.06 Å, 1 Co at 2.16 Å
O ×1 at 0.0653 0.9049 0.2576; neighbours 1 P at 1.57 Å, 1 W at 2.02 Å, 1 Co at 2.22 Å
O ×1 at 0.8150 0.6078 0.0145; neighbours 1 P at 1.51 Å, 1 Ti at 1.96 Å
O ×1 at 0.1812 0.3891 0.9964; neighbours 1 P at 1.52 Å, 1 W at 1.96 Å
O ×1 at 0.9468 0.0918 0.7392; neighbours 1 P at 1.53 Å, 1 Ti at 2.09 Å, 1 Co at 2.11 Å
O ×1 at 0.2478 0.5872 0.4354; neighbours 1 P at 1.55 Å, 1 Ti at 2.02 Å, 1 Co at 2.16 Å
O ×1 at 0.9940 0.1820 0.3915; neighbours 1 P at 1.51 Å, 1 W at 1.99 Å
O ×1 at 0.5868 0.4357 0.2477; neighbours 1 P at 1.55 Å, 1 Ti at 2.02 Å, 1 Co at 2.17 Å
O ×1 at 0.9042 0.2563 0.0654; neighbours 1 P at 1.57 Å, 1 W at 2.04 Å, 1 Co at 2.20 Å
O ×1 at 0.4356 0.2471 0.5867; neighbours 1 P at 1.55 Å, 1 Ti at 2.02 Å, 1 Co at 2.16 Å
O ×1 at 0.6084 0.0109 0.8137; neighbours 1 P at 1.51 Å, 1 Ti at 1.97 Å
O ×1 at 0.2562 0.0631 0.9033; neighbours 1 P at 1.56 Å, 1 W at 2.05 Å, 1 Co at 2.17 Å
O ×1 at 0.4932 0.8954 0.6765; neighbours 1 P at 1.50 Å, 1 Ti at 1.95 Å
O ×1 at 0.8952 0.6781 0.4943; neighbours 1 P at 1.50 Å, 1 Ti at 1.96 Å
O ×1 at 0.6775 0.4958 0.8959; neighbours 1 P at 1.50 Å, 1 Ti at 1.96 Å
Volume 439.5 Å³ per formula unit, formation energy -8710 kJ/mol

MgCuPr2O4
Space group Pm (No. 6), 8 atoms in the conventional cell
Cell: a = 3.820 Å, b = 4.034 Å, c = 8.283 Å, β = 102.85 °
Pr ×1 at 0.8043 0.5000 0.6393; neighbours 5 O at 2.28–2.51 Å
Pr ×1 at 0.1562 0.0000 0.3345; neighbours 6 O at 2.28–2.48 Å
Mg ×1 at 0.5233 0.5000 0.0306; neighbours 4 O at 2.01–2.20 Å
Cu ×1 at 0.0162 0.0000 0.9337; neighbours 3 O at 2.03–2.37 Å
O ×1 at 0.7392 0.0000 0.5083; neighbours 4 Pr at 2.28–2.37 Å
O ×1 at 0.2186 0.5000 0.4653; neighbours 4 Pr at 2.28–2.38 Å
O ×1 at 0.5606 0.0000 0.1386; neighbours 2 Mg at 2.20 Å, 1 Cu at 2.37 Å, 2 Pr at 2.48 Å
O ×1 at 0.9815 0.5000 0.9497; neighbours 2 Mg at 2.01–2.03 Å, 2 Cu at 2.03 Å, 1 Pr at 2.51 Å
Volume 124.4 Å³ per formula unit, formation energy -2032 kJ/mol